## Crystal structures (calculated, machine-learned potential, ±5 kJ/mol per atom)

### CrH18C5N4O4
Space group P2_13 (No. 198), 128 atoms in the conventional cell
Cell: a = 10.658 Å
Cr ×4; neighbours 4 O at 1.65–1.67 Å
H ×12; neighbours 1 N at 1.02 Å
H ×12; neighbours 1 N at 1.02 Å
H ×12; neighbours 1 C at 1.09 Å
H ×12; neighbours 1 C at 1.09 Å
H ×12; neighbours 1 C at 1.09 Å
H ×12; neighbours 1 C at 1.09 Å
C ×12; neighbours 3 H at 1.09 Å, 1 N at 1.49 Å
C ×4; neighbours 3 H at 1.09 Å, 1 N at 1.49 Å
C ×4; neighbours 3 N at 1.33 Å
N ×4; neighbours 4 C at 1.49 Å
N ×12; neighbours 2 H at 1.02 Å, 1 C at 1.33 Å
O ×4; neighbours 1 Cr at 1.67 Å
O ×12; neighbours 1 Cr at 1.65 Å
Volume 302.6 Å³ per formula unit, formation energy -1405 kJ/mol
Same arrangement of atoms: MoH18C5N4O4

### Cr3H24C8N2O10
Space group P2_1/c (No. 14), 188 atoms in the conventional cell
Cell: a = 11.198 Å, b = 8.338 Å, c = 20.032 Å, β = 107.79 °
Cr ×4; neighbours 4 O at 1.61–1.82 Å
Cr ×4; neighbours 4 O at 1.58–1.74 Å
Cr ×4; neighbours 4 O at 1.61–1.83 Å
H ×4; neighbours 1 C at 1.09 Å
H ×4; neighbours 1 C at 1.09 Å
H ×4; neighbours 1 C at 1.09 Å
H ×4; neighbours 1 C at 1.09 Å
H ×4; neighbours 1 C at 1.09 Å
H ×4; neighbours 1 C at 1.09 Å
H ×4; neighbours 1 C at 1.09 Å
H ×4; neighbours 1 C at 1.09 Å
H ×4; neighbours 1 C at 1.09 Å
H ×4; neighbours 1 C at 1.09 Å
H ×4; neighbours 1 C at 1.09 Å
H ×4; neighbours 1 C at 1.08 Å
H ×4; neighbours 1 C at 1.09 Å
H ×4; neighbours 1 C at 1.09 Å
H ×4; neighbours 1 C at 1.09 Å
H ×4; neighbours 1 C at 1.09 Å
H ×4; neighbours 1 C at 1.09 Å
H ×4; neighbours 1 C at 1.09 Å
H ×4; neighbours 1 C at 1.09 Å
H ×4; neighbours 1 C at 1.09 Å
H ×4; neighbours 1 C at 1.09 Å
H ×4; neighbours 1 C at 1.09 Å
H ×4; neighbours 1 C at 1.09 Å
H ×4; neighbours 1 C at 1.09 Å
C ×4; neighbours 3 H at 1.09 Å, 1 N at 1.49 Å
C ×4; neighbours 3 H at 1.09 Å, 1 N at 1.49 Å
C ×4; neighbours 3 H at 1.09 Å, 1 N at 1.49 Å
C ×4; neighbours 3 H at 1.08 Å, 1 N at 1.49 Å
C ×4; neighbours 3 H at 1.09 Å, 1 N at 1.49 Å
C ×4; neighbours 3 H at 1.09 Å, 1 N at 1.49 Å
C ×4; neighbours 3 H at 1.09 Å, 1 N at 1.49 Å
C ×4; neighbours 3 H at 1.09 Å, 1 N at 1.49 Å
N ×4; neighbours 4 C at 1.49 Å
N ×4; neighbours 4 C at 1.49 Å
O ×4; neighbours 1 Cr at 1.61 Å
O ×4; neighbours 1 Cr at 1.62 Å
O ×4; neighbours 2 Cr at 1.74–1.82 Å
O ×4; neighbours 1 Cr at 1.60 Å
O ×4; neighbours 1 Cr at 1.61 Å
O ×4; neighbours 2 Cr at 1.72–1.83 Å
O ×4; neighbours 1 Cr at 1.62 Å
O ×4; neighbours 1 Cr at 1.61 Å
O ×4; neighbours 1 Cr at 1.58 Å
O ×4; neighbours 1 Cr at 1.61 Å
Volume 445.2 Å³ per formula unit, formation energy -2688 kJ/mol

---

## Crystal structures (±0.05 eV per atom)

CrH12C6N3O12
Space group R3 (No. 146), 102 atoms in the conventional cell
Cell: a = 8.181 Å, c = 21.725 Å
Cr ×3 at 0.3333 0.6667 0.1244
H ×9 at 0.9604 0.5366 0.1811
H ×9 at 0.2368 0.8704 0.0255
H ×9 at 0.5179 0.8737 0.3296
H ×9 at 0.6530 0.1036 0.2952
C ×9 at 0.9978 0.4289 0.1923
C ×9 at 0.1155 0.7292 0.0316
N ×9 at 0.6389 0.0109 0.3283
O ×9 at 0.1174 0.6214 0.0729
O ×9 at 0.1555 0.4518 0.1754
O ×9 at 0.8816 0.2856 0.2221
O ×3 at 0.6667 0.3333 0.2577
O ×3 at 0.0000 0.0000 0.2329
O ×3 at 0.3333 0.6667 0.3287
Volume 419.7 Å³ per formula unit, formation energy −16.43 eV per formula unit

---

CrH12C2N6O4
Space group P-1 (No. 2), 50 atoms in the conventional cell
Cell: a = 6.441 Å, b = 6.864 Å, c = 10.368 Å, α = 90.08 °, β = 98.47 °, γ = 90.25 °
Cr ×2 at 0.7713 0.7507 0.7631
H ×2 at 0.1570 0.0690 0.8812
H ×2 at 0.3948 0.9558 0.8749
H ×2 at 0.3931 0.5430 0.8746
H ×2 at 0.1563 0.4270 0.8822
H ×2 at 0.6997 0.1250 0.8757
H ×2 at 0.6991 0.3778 0.8761
H ×2 at 0.6540 0.4088 0.3496
H ×2 at 0.7558 0.5439 0.4893
H ×2 at 0.7558 0.9558 0.4896
H ×2 at 0.6542 0.0891 0.3497
H ×2 at 0.8945 0.1251 0.6755
H ×2 at 0.8951 0.3772 0.6751
C ×2 at 0.4149 0.2495 0.8865
C ×2 at 0.7881 0.2501 0.5005
N ×2 at 0.3153 0.0798 0.8889
N ×2 at 0.3144 0.4180 0.8889
N ×2 at 0.6209 0.2509 0.8856
N ×2 at 0.7447 0.4170 0.4377
N ×2 at 0.7444 0.0823 0.4380
N ×2 at 0.8833 0.2509 0.6235
O ×2 at 0.7641 0.7499 0.6040
O ×2 at 0.5252 0.7492 0.7957
O ×2 at 0.8912 0.9504 0.8240
O ×2 at 0.8924 0.5533 0.8246
Volume 226.7 Å³ per formula unit, formation energy −14.39 eV per formula unit

---

Cr4H67C20N16O16
Space group P1 (No. 1), 123 atoms in the conventional cell
Cell: a = 10.393 Å, b = 10.602 Å, c = 10.635 Å, α = 91.27 °, β = 92.65 °, γ = 91.11 °
Cr: neighbours 4 O at 1.63–1.84 Å
H: neighbours 0 to 1 C at 1.08 Å, 0 to 1 N at 1.01–1.03 Å
C: neighbours 0 to 3 H at 1.08 Å, 1 to 3 N at 1.32–1.50 Å, 0 to 1 O at 1.30 Å
N: neighbours 0 to 2 H at 1.01–1.03 Å, 1 to 4 C at 1.32–1.50 Å
O: neighbours 1 Cr at 1.63–1.84 Å, 0 to 1 C at 1.30 Å
Volume 1170.0 Å³ per formula unit, formation energy −47.37 eV per formula unit